Relaxed crystal structures (computed, from a machine-learned potential, ±3 kJ/mol per atom)

### Li6Mn3Cr2Fe3O16
Space group P1 (No. 1), 30 atoms in the conventional cell
Cell: a = 5.726 Å, b = 5.754 Å, c = 9.339 Å, α = 89.46 °, β = 89.57 °, γ = 60.27 °
Li ×1 at 0.3480 0.8318 0.9419; neighbours 6 O at 1.95–2.27 Å
Li ×1 at 0.8292 0.3559 0.9398; neighbours 6 O at 1.93–2.33 Å
Li ×1 at 0.8302 0.8312 0.9467; neighbours 6 O at 1.96–2.15 Å
Li ×1 at 0.1876 0.1809 0.4384; neighbours 6 O at 1.93–2.32 Å
Li ×1 at 0.1782 0.6565 0.4456; neighbours 6 O at 1.93–2.27 Å
Li ×1 at 0.6570 0.1742 0.4458; neighbours 6 O at 1.95–2.21 Å
Mn ×1 at 0.8309 0.8294 0.2155; neighbours 6 O at 1.91–1.94 Å
Mn ×1 at 0.1681 0.6622 0.7157; neighbours 6 O at 1.91–2.09 Å
Mn ×1 at 0.6626 0.1663 0.7145; neighbours 6 O at 1.90–1.96 Å
Cr ×1 at 0.6623 0.6668 0.4882; neighbours 6 O at 1.97–2.04 Å
Cr ×1 at 0.3316 0.3303 0.9869; neighbours 6 O at 1.94–2.03 Å
Fe ×1 at 0.3329 0.8294 0.2116; neighbours 6 O at 1.99–2.06 Å
Fe ×1 at 0.8308 0.3317 0.2120; neighbours 6 O at 1.99–2.07 Å
Fe ×1 at 0.1642 0.1659 0.7094; neighbours 6 O at 1.98–2.06 Å
O ×1 at 0.3197 0.8298 0.5953; neighbours 1 Mn at 1.93 Å, 1 Cr at 1.97 Å, 1 Fe at 2.00 Å, 2 Li at 2.11–2.29 Å
O ×1 at 0.5184 0.5175 0.3472; neighbours 2 Li at 1.93–1.95 Å, 1 Cr at 1.97 Å, 2 Fe at 2.01 Å
O ×1 at 0.6738 0.6720 0.0972; neighbours 1 Mn at 1.92 Å, 2 Fe at 2.00 Å, 3 Li at 2.09–2.18 Å
O ×1 at 0.8269 0.3232 0.5958; neighbours 1 Mn at 1.93 Å, 1 Cr at 1.98 Å, 1 Fe at 1.99 Å, 2 Li at 2.12–2.32 Å
O ×1 at 0.5276 0.9637 0.3425; neighbours 1 Mn at 1.92 Å, 2 Li at 1.93–1.97 Å, 1 Cr at 2.01 Å, 1 Fe at 2.06 Å
O ×1 at 0.9669 0.5264 0.3447; neighbours 1 Mn at 1.93 Å, 2 Li at 1.95 Å, 1 Cr at 2.02 Å, 1 Fe at 2.07 Å
O ×1 at 0.1615 0.1607 0.0912; neighbours 1 Cr at 1.94 Å, 2 Fe at 1.99 Å, 2 Li at 2.17–2.18 Å
O ×1 at 0.8316 0.8439 0.6039; neighbours 2 Mn at 1.92–1.98 Å, 1 Cr at 2.04 Å, 2 Li at 2.21–2.27 Å
O ×1 at 0.0368 0.4905 0.8427; neighbours 1 Mn at 1.91 Å, 2 Li at 1.93–1.98 Å, 1 Cr at 2.00 Å, 1 Fe at 2.06 Å
O ×1 at 0.1518 0.6737 0.0969; neighbours 1 Mn at 1.94 Å, 1 Fe at 1.99 Å, 1 Cr at 2.01 Å, 2 Li at 2.13–2.27 Å
O ×1 at 0.9925 0.9906 0.3254; neighbours 1 Mn at 1.91 Å, 2 Fe at 2.00 Å, 3 Li at 2.01–2.19 Å
O ×1 at 0.4902 0.0358 0.8428; neighbours 1 Mn at 1.92 Å, 2 Li at 1.95 Å, 1 Cr at 2.00 Å, 1 Fe at 2.06 Å
O ×1 at 0.9770 0.0216 0.8286; neighbours 2 Mn at 1.90–2.09 Å, 3 Li at 1.98–2.13 Å, 1 Fe at 1.98 Å
O ×1 at 0.3535 0.3116 0.5941; neighbours 2 Mn at 1.91–2.09 Å, 1 Fe at 1.98 Å, 3 Li at 2.05–2.21 Å
O ×1 at 0.4875 0.4794 0.8401; neighbours 2 Li at 1.96–2.02 Å, 2 Mn at 1.96 Å, 1 Cr at 2.03 Å
O ×1 at 0.6727 0.1499 0.1000; neighbours 1 Mn at 1.92 Å, 1 Fe at 2.00 Å, 1 Cr at 2.00 Å, 2 Li at 2.15–2.33 Å
Volume 267.1 Å³ per formula unit, formation energy -5930 kJ/mol

### Li4MnCr2Fe3P6O24
Space group P1 (No. 1), 40 atoms in the conventional cell
Cell: a = 8.217 Å, b = 8.237 Å, c = 8.735 Å, α = 94.51 °, β = 116.53 °, γ = 116.28 °
Li ×1 at 0.9011 0.6541 0.1195; neighbours 5 O at 1.97–2.18 Å
Li ×1 at 0.0732 0.3433 0.8660; neighbours 5 O at 1.99–2.15 Å
Li ×1 at 0.8272 0.1739 0.1758; neighbours 4 O at 1.93–2.45 Å
Li ×1 at 0.4886 0.6875 0.6064; neighbours 4 O at 1.92–2.10 Å
Mn ×1 at 0.6208 0.1165 0.7871; neighbours 6 O at 2.10–2.37 Å
Cr ×1 at 0.0001 0.0047 0.9954; neighbours 6 O at 2.05–2.53 Å
Cr ×1 at 0.0084 0.5083 0.5141; neighbours 4 O at 2.03–2.08 Å
Fe ×1 at 0.3289 0.8790 0.1817; neighbours 5 O at 1.89–2.02 Å
Fe ×1 at 0.7075 0.6533 0.3533; neighbours 6 O at 1.92–2.19 Å
Fe ×1 at 0.3092 0.3346 0.6798; neighbours 5 O at 1.98–2.14 Å
P ×1 at 0.8079 0.0695 0.5386; neighbours 4 O at 1.51–1.56 Å
P ×1 at 0.5471 0.7576 0.9782; neighbours 4 O at 1.52–1.57 Å
P ×1 at 0.2025 0.4774 0.2447; neighbours 4 O at 1.53–1.55 Å
P ×1 at 0.7871 0.5451 0.7390; neighbours 4 O at 1.52–1.55 Å
P ×1 at 0.4600 0.2449 0.0512; neighbours 4 O at 1.52–1.56 Å
P ×1 at 0.2149 0.9049 0.4648; neighbours 4 O at 1.52–1.56 Å
O ×1 at 0.4488 0.5911 0.3551; neighbours 1 P at 1.53 Å, 1 Fe at 1.96 Å, 1 Li at 2.10 Å
O ×1 at 0.8393 0.9263 0.4550; neighbours 1 P at 1.51 Å, 1 Fe at 1.92 Å
O ×1 at 0.9146 0.7251 0.9099; neighbours 1 P at 1.55 Å, 1 Li at 2.00 Å, 1 Cr at 2.05 Å
O ×1 at 0.6683 0.6799 0.1069; neighbours 1 P at 1.53 Å, 1 Li at 1.97 Å, 1 Fe at 2.07 Å
O ×1 at 0.8263 0.3887 0.7938; neighbours 1 P at 1.52 Å, 1 Li at 2.05 Å, 1 Mn at 2.10 Å
O ×1 at 0.8604 0.6002 0.6051; neighbours 1 P at 1.55 Å, 1 Cr at 2.07 Å, 1 Fe at 2.19 Å
O ×1 at 0.2910 0.0549 0.0501; neighbours 1 P at 1.56 Å, 1 Fe at 1.96 Å, 1 Cr at 2.05 Å
O ×1 at 0.6048 0.3881 0.2461; neighbours 1 P at 1.53 Å, 1 Fe at 1.92 Å
O ×1 at 0.6042 0.0577 0.3962; neighbours 1 P at 1.53 Å, 1 Fe at 1.90 Å
O ×1 at 0.0006 0.7150 0.4054; neighbours 1 P at 1.56 Å, 1 Cr at 2.03 Å, 1 Fe at 2.04 Å, 1 Li at 2.18 Å
O ×1 at 0.8158 0.0470 0.7139; neighbours 1 P at 1.53 Å, 1 Li at 2.15 Å, 1 Mn at 2.23 Å, 1 Cr at 2.40 Å
O ×1 at 0.4274 0.8031 0.0484; neighbours 1 P at 1.52 Å, 1 Fe at 1.89 Å
O ×1 at 0.6083 0.2145 0.0090; neighbours 1 P at 1.53 Å, 1 Li at 1.93 Å, 1 Mn at 2.10 Å
O ×1 at 0.1789 0.9406 0.2849; neighbours 1 P at 1.54 Å, 1 Fe at 2.02 Å, 1 Li at 2.15 Å, 1 Cr at 2.53 Å
O ×1 at 0.9985 0.2781 0.5951; neighbours 1 P at 1.56 Å, 1 Cr at 2.06 Å, 1 Li at 2.12 Å, 1 Fe at 2.12 Å
O ×1 at 0.3878 0.8584 0.5545; neighbours 1 P at 1.52 Å, 1 Li at 1.92 Å, 1 Mn at 2.14 Å
O ×1 at 0.3866 0.6210 0.7808; neighbours 1 P at 1.53 Å, 1 Li at 2.05 Å, 1 Fe at 2.14 Å
O ×1 at 0.7200 0.9477 0.9814; neighbours 1 P at 1.57 Å, 1 Li at 1.96 Å, 1 Cr at 2.08 Å, 1 Mn at 2.37 Å
O ×1 at 0.1150 0.4184 0.3691; neighbours 1 P at 1.55 Å, 1 Li at 2.05 Å, 1 Cr at 2.08 Å
O ×1 at 0.1388 0.6136 0.1635; neighbours 1 P at 1.53 Å, 1 Fe at 1.99 Å, 1 Li at 2.00 Å
O ×1 at 0.3258 0.3041 0.9124; neighbours 1 P at 1.52 Å, 1 Fe at 2.02 Å, 1 Li at 2.11 Å
O ×1 at 0.0954 0.2914 0.0914; neighbours 1 P at 1.53 Å, 2 Li at 1.99–2.45 Å, 1 Cr at 2.09 Å
O ×1 at 0.2856 0.0797 0.6075; neighbours 1 P at 1.52 Å, 1 Fe at 2.04 Å, 1 Mn at 2.34 Å
O ×1 at 0.5502 0.4773 0.6462; neighbours 1 P at 1.52 Å, 1 Fe at 1.98 Å, 1 Li at 2.02 Å
Volume 445.3 Å³ per formula unit, formation energy -9099 kJ/mol

### Li4Cr3Fe3Nb2O16
Space group Cm (No. 8), 56 atoms in the conventional cell
Cell: a = 10.156 Å, b = 5.863 Å, c = 9.528 Å, β = 90.65 °
Li ×2 at 0.3342 0.0000 0.0964; neighbours 4 O at 1.94–1.97 Å
Li ×2 at 0.4998 0.5000 0.0092; neighbours 4 O at 1.77–1.96 Å
Li ×2 at 0.4994 0.5000 0.5092; neighbours 4 O at 1.76–1.96 Å
Li ×2 at 0.1676 0.5000 0.5987; neighbours 4 O at 1.95–1.99 Å
Nb ×2 at 0.3346 0.0000 0.5072; neighbours 6 O at 1.92–2.08 Å
Nb ×2 at 0.1679 0.5000 0.0056; neighbours 6 O at 1.93–2.08 Å
Cr ×4 at 0.4142 0.7561 0.7853; neighbours 6 O at 1.94–2.06 Å
Cr ×2 at 0.3285 0.5000 0.2858; neighbours 6 O at 1.94–2.05 Å
Fe ×2 at 0.1714 0.0000 0.7809; neighbours 6 O at 1.93–2.13 Å
Fe ×4 at 0.0854 0.2574 0.2821; neighbours 6 O at 1.93–2.12 Å
O ×4 at 0.4144 0.7491 0.4070; neighbours 1 Nb at 1.94 Å, 1 Li at 1.95 Å, 1 Cr at 2.05 Å, 1 Fe at 2.12 Å
O ×2 at 0.4809 0.0000 0.6613; neighbours 2 Cr at 1.98 Å, 1 Li at 1.99 Å, 1 Nb at 2.08 Å
O ×2 at 0.3325 0.0000 0.8930; neighbours 1 Li at 1.94 Å, 1 Fe at 1.94 Å, 2 Cr at 1.95 Å
O ×2 at 0.4989 0.5000 0.6943; neighbours 1 Li at 1.76 Å, 1 Fe at 1.93 Å, 2 Cr at 1.94 Å
O ×2 at 0.4986 0.5000 0.1952; neighbours 1 Li at 1.77 Å, 2 Fe at 1.93 Å, 1 Cr at 1.94 Å
O ×4 at 0.2616 0.7754 0.6570; neighbours 1 Li at 1.95 Å, 1 Cr at 1.97 Å, 1 Fe at 2.00 Å, 1 Nb at 2.08 Å
O ×2 at 0.3336 0.5000 0.9041; neighbours 1 Nb at 1.95 Å, 1 Li at 1.95 Å, 2 Cr at 2.06 Å
O ×2 at 0.1678 0.0000 0.4109; neighbours 1 Nb at 1.92 Å, 1 Li at 1.96 Å, 2 Fe at 2.11 Å
O ×4 at 0.2431 0.2799 0.1571; neighbours 1 Cr at 1.97 Å, 1 Li at 1.97 Å, 1 Fe at 2.01 Å, 1 Nb at 2.08 Å
O ×2 at 0.1660 0.5000 0.3938; neighbours 2 Fe at 1.95 Å, 1 Li at 1.95 Å, 1 Cr at 1.96 Å
O ×4 at 0.0818 0.2527 0.9081; neighbours 1 Nb at 1.93 Å, 1 Li at 1.96 Å, 1 Cr at 2.05 Å, 1 Fe at 2.13 Å
O ×2 at 0.0184 0.5000 0.1533; neighbours 1 Li at 1.94 Å, 2 Fe at 1.99 Å, 1 Nb at 2.08 Å
Volume 283.6 Å³ per formula unit, formation energy -6305 kJ/mol

### Li4Cr2Fe3Nb3O16
Space group P1 (No. 1), 28 atoms in the conventional cell
Cell: a = 5.970 Å, b = 5.983 Å, c = 9.448 Å, α = 89.95 °, β = 88.46 °, γ = 60.23 °
Li ×1 at 0.6547 0.6679 0.0968; neighbours 4 O at 1.88–2.11 Å
Li ×1 at 0.9998 0.0033 0.0005; neighbours 4 O at 1.79–2.03 Å
Li ×1 at 0.7887 0.1036 0.5412; neighbours 5 O at 1.81–2.35 Å
Li ×1 at 0.3126 0.3455 0.6239; neighbours 4 O at 1.85–2.07 Å
Nb ×1 at 0.3456 0.8252 0.7764; neighbours 6 O at 1.94–2.03 Å
Nb ×1 at 0.1489 0.6618 0.2799; neighbours 6 O at 1.89–2.16 Å
Nb ×1 at 0.2148 0.1298 0.3093; neighbours 6 O at 1.87–2.29 Å
Cr ×1 at 0.6956 0.6464 0.5190; neighbours 6 O at 1.92–2.13 Å
Cr ×1 at 0.3507 0.3270 0.0061; neighbours 6 O at 1.94–2.16 Å
Fe ×1 at 0.8340 0.8297 0.7893; neighbours 6 O at 2.03–2.17 Å
Fe ×1 at 0.8459 0.3368 0.7917; neighbours 6 O at 1.98–2.14 Å
Fe ×1 at 0.6659 0.1845 0.2742; neighbours 6 O at 2.00–2.19 Å
O ×1 at 0.8414 0.8323 0.3993; neighbours 1 Nb at 1.93 Å, 1 Li at 2.00 Å, 1 Cr at 2.04 Å, 1 Fe at 2.19 Å
O ×1 at 0.9594 0.5203 0.6569; neighbours 1 Li at 1.85 Å, 1 Cr at 1.92 Å, 2 Fe at 1.99–2.03 Å
O ×1 at 0.6510 0.6666 0.8980; neighbours 1 Li at 1.88 Å, 2 Fe at 1.98–2.05 Å, 1 Nb at 1.98 Å
O ×1 at 0.0193 0.9995 0.6816; neighbours 1 Li at 1.81 Å, 1 Nb at 1.94 Å, 2 Fe at 2.02–2.08 Å
O ×1 at 0.0361 0.9905 0.1878; neighbours 1 Li at 1.79 Å, 2 Nb at 1.95–2.03 Å, 1 Fe at 2.06 Å
O ×1 at 0.8692 0.3144 0.4018; neighbours 1 Nb at 1.97 Å, 1 Li at 2.03 Å, 1 Cr at 2.04 Å, 1 Fe at 2.13 Å
O ×1 at 0.5200 0.9590 0.6429; neighbours 1 Cr at 1.99 Å, 1 Nb at 2.02 Å, 2 Li at 2.02–2.35 Å, 1 Fe at 2.17 Å
O ×1 at 0.5314 0.5074 0.6504; neighbours 1 Cr at 1.98 Å, 2 Li at 2.00–2.34 Å, 1 Nb at 2.03 Å, 1 Fe at 2.14 Å
O ×1 at 0.6813 0.1642 0.9034; neighbours 1 Li at 1.91 Å, 1 Cr at 1.94 Å, 2 Fe at 2.02 Å
O ×1 at 0.3608 0.8061 0.3932; neighbours 2 Nb at 1.87–2.16 Å, 1 Cr at 2.13 Å
O ×1 at 0.4670 0.4910 0.1526; neighbours 1 Li at 1.95 Å, 1 Fe at 2.00 Å, 1 Nb at 2.01 Å, 1 Cr at 2.02 Å
O ×1 at 0.4679 0.0441 0.1548; neighbours 1 Nb at 1.95 Å, 1 Li at 2.02 Å, 1 Cr at 2.05 Å, 1 Fe at 2.11 Å
O ×1 at 0.3188 0.3524 0.4047; neighbours 2 Nb at 1.96–2.01 Å, 1 Li at 2.07 Å, 1 Fe at 2.15 Å
O ×1 at 0.1911 0.6586 0.8970; neighbours 1 Nb at 2.00 Å, 1 Cr at 2.02 Å, 1 Li at 2.03 Å, 1 Fe at 2.14 Å
O ×1 at 0.0399 0.4789 0.1641; neighbours 2 Nb at 1.89–2.29 Å, 1 Li at 2.11 Å, 1 Cr at 2.16 Å
O ×1 at 0.1881 0.1534 0.8953; neighbours 1 Li at 2.00 Å, 1 Nb at 2.03 Å, 1 Cr at 2.04 Å, 1 Fe at 2.05 Å
Volume 292.8 Å³ per formula unit, formation energy -6243 kJ/mol

* * *

Li4Ni3CrFe2P6O24
Space group P1 (No. 1), 40 atoms in the conventional cell
Cell: a = 8.192 Å, b = 8.242 Å, c = 8.453 Å, α = 61.36 °, β = 61.91 °, γ = 63.56 °
Li ×1 at 0.8633 0.2593 0.6358
Li ×1 at 0.1442 0.7241 0.3717
Li ×1 at 0.7548 0.4122 0.1096
Li ×1 at 0.4261 0.0122 0.6950
Cr ×1 at 0.1465 0.1364 0.1503
Fe ×1 at 0.9982 0.9844 0.0009
Fe ×1 at 0.4950 0.5006 0.5195
Ni ×1 at 0.8466 0.8608 0.8512
Ni ×1 at 0.6466 0.6350 0.6553
Ni ×1 at 0.3692 0.3598 0.3277
P ×1 at 0.2534 0.9339 0.5406
P ×1 at 0.9539 0.5458 0.2508
P ×1 at 0.5607 0.2486 0.9672
P ×1 at 0.4404 0.7669 0.0319
P ×1 at 0.0391 0.4485 0.7586
P ×1 at 0.7500 0.0741 0.4611
O ×1 at 0.6848 0.8991 0.5357
O ×1 at 0.4457 0.7063 0.8865
O ×1 at 0.1092 0.9032 0.7437
O ×1 at 0.9069 0.4412 0.6845
O ×1 at 0.1791 0.9531 0.3954
O ×1 at 0.4290 0.7497 0.5400
O ×1 at 0.9032 0.7447 0.1059
O ×1 at 0.7664 0.5206 0.4284
O ×1 at 0.5705 0.8925 0.9360
O ×1 at 0.5457 0.3968 0.7664
O ×1 at 0.2244 0.8928 0.0994
O ×1 at 0.9225 0.5890 0.8650
O ×1 at 0.0057 0.3816 0.1852
O ×1 at 0.7626 0.1045 0.9182
O ×1 at 0.4725 0.6035 0.2203
O ×1 at 0.3910 0.1696 0.0722
O ×1 at 0.2218 0.5049 0.5913
O ×1 at 0.1107 0.2409 0.8936
O ×1 at 0.5698 0.2598 0.4576
O ×1 at 0.8307 0.0698 0.5901
O ×1 at 0.1132 0.5327 0.3051
O ×1 at 0.8858 0.1014 0.2508
O ×1 at 0.5701 0.3337 0.0860
O ×1 at 0.3138 0.1062 0.4925
Volume 423.8 Å³ per formula unit, formation energy -8658 kJ/mol

---

LiCrFeO4
Space group P4_322 (No. 95), 28 atoms in the conventional cell
Cell: a = 5.743 Å, c = 8.228 Å
Li ×4 at 0.5000 0.7432 0.0000
Cr ×4 at 0.7350 0.0000 0.2500
Fe ×4 at 0.7533 0.7533 0.6250
O ×8 at 0.5221 0.7672 0.2559
O ×8 at 0.7659 0.9865 0.0146
Volume 67.8 Å³ per formula unit, formation energy -1331 kJ/mol